## Relaxed crystal structures (computed, machine-learned potential, ±3 kJ/mol per atom)

### RbZr6CI14
Space group Cmce (No. 64), 88 atoms in the conventional cell
Cell: a = 15.705 Å, b = 14.215 Å, c = 12.760 Å
Rb ×4 at 0.5000 0.5000 0.5000; neighbours 12 I at 3.75–4.16 Å
Zr ×8 at 0.5000 0.3680 0.9023; neighbours 1 C at 2.25 Å, 5 I at 2.86–3.47 Å
Zr ×16 at 0.8949 0.5639 0.6080; neighbours 1 C at 2.33 Å, 5 I at 2.85–3.17 Å
C ×4 at 0.5000 0.0000 0.5000; neighbours 6 Zr at 2.25–2.33 Å
I ×16 at 0.3737 0.2432 0.5060; neighbours 2 Zr at 2.86–2.88 Å, 1 Rb at 4.16 Å
I ×8 at 0.7468 0.5000 0.5000; neighbours 2 Zr at 2.85 Å, 1 Rb at 3.88 Å
I ×8 at 0.7500 0.6521 0.7500; neighbours 2 Zr at 3.17 Å
I ×8 at 0.5000 0.1578 0.7646; neighbours 3 Zr at 2.92–3.47 Å, 1 Rb at 3.75 Å
I ×16 at 0.3745 0.4103 0.7473; neighbours 2 Zr at 2.86–2.88 Å, 1 Rb at 3.93 Å
Volume 712.2 Å³ per formula unit, formation energy -2531 kJ/mol

### Sc7CI12
Space group R3 (No. 146), 60 atoms in the conventional cell
Cell: a = 14.616 Å, c = 9.763 Å
Sc ×9 at 0.8987 0.0404 0.1405; neighbours 1 C at 2.31 Å, 5 I at 2.91–3.41 Å
Sc ×9 at 0.0422 0.1475 0.8723; neighbours 1 C at 2.28 Å, 5 I at 2.86–3.38 Å
Sc ×3 at 0.0000 0.0000 0.4685; neighbours 6 I at 2.83–2.99 Å
C ×3 at 0.0000 0.0000 0.9978; neighbours 6 Sc at 2.28–2.31 Å
I ×9 at 0.2525 0.8935 0.6696; neighbours 3 Sc at 2.88–3.38 Å
I ×9 at 0.1359 0.9448 0.3314; neighbours 3 Sc at 2.83–2.92 Å
I ×9 at 0.8754 0.0509 0.6656; neighbours 3 Sc at 2.93–2.99 Å
I ×9 at 0.8976 0.6402 0.3336; neighbours 3 Sc at 2.86–3.41 Å
Volume 602.1 Å³ per formula unit, formation energy -2484 kJ/mol
Same arrangement of atoms: Sc7CBr12, Sc7NCl12

### Sc6C2I11
Space group P-1 (No. 2), 38 atoms in the conventional cell
Cell: a = 8.990 Å, b = 9.990 Å, c = 14.086 Å, α = 89.21 °, β = 75.62 °, γ = 69.55 °
Sc ×2 at 0.3847 0.5253 0.8804; neighbours 1 C at 2.05 Å, 5 I at 2.79–3.08 Å
Sc ×2 at 0.4306 0.2202 0.7339; neighbours 2 C at 2.35–2.37 Å, 5 I at 2.87–3.34 Å
Sc ×2 at 0.6204 0.4234 0.6417; neighbours 2 C at 2.32–2.34 Å, 5 I at 2.82–3.51 Å
Sc ×2 at 0.8283 0.3481 0.7963; neighbours 2 C at 2.31–2.36 Å, 5 I at 2.81–3.37 Å
Sc ×2 at 0.6316 0.1531 0.8930; neighbours 2 C at 2.30–2.33 Å, 5 I at 2.83–3.55 Å
Sc ×2 at 0.8609 0.0502 0.6510; neighbours 1 C at 2.07 Å, 5 I at 2.83–3.05 Å
C ×2 at 0.4349 0.6519 0.2011; neighbours 1 C at 1.42 Å, 5 Sc at 2.05–2.37 Å
C ×2 at 0.3132 0.7713 0.2626; neighbours 1 C at 1.42 Å, 5 Sc at 2.07–2.35 Å
I ×2 at 0.3790 0.7029 0.7256; neighbours 2 Sc at 2.79–2.91 Å
I ×2 at 0.1218 0.4463 0.8503; neighbours 3 Sc at 2.86–3.37 Å
I ×2 at 0.6287 0.6268 0.9361; neighbours 4 Sc at 2.98–3.14 Å
I ×2 at 0.1205 0.7888 0.5233; neighbours 3 Sc at 2.92–3.05 Å
I ×2 at 0.6177 0.9615 0.6066; neighbours 2 Sc at 2.83–2.88 Å
I ×2 at 0.1294 0.1262 0.6912; neighbours 3 Sc at 2.89–3.34 Å
I ×2 at 0.1336 0.4651 0.3512; neighbours 2 Sc at 2.81 Å
I ×2 at 0.6207 0.6267 0.4362; neighbours 3 Sc at 2.85–3.51 Å
I ×2 at 0.1383 0.7844 0.0207; neighbours 3 Sc at 2.89–3.08 Å
I ×2 at 0.6235 0.9527 0.1033; neighbours 3 Sc at 2.83–3.55 Å
I ×2 at 0.1233 0.1207 0.1835; neighbours 2 Sc at 2.86 Å
Volume 572.2 Å³ per formula unit, formation energy -2359 kJ/mol

### Y6C2I7
Space group C2/m (No. 12), 30 atoms in the conventional cell
Cell: a = 21.440 Å, b = 3.895 Å, c = 12.299 Å, β = 123.52 °
Y ×4 at 0.7674 0.0000 0.3267; neighbours 1 C at 2.37 Å, 5 I at 2.99–3.55 Å
Y ×4 at 0.1894 0.5000 0.8685; neighbours 3 C at 2.56–2.62 Å, 3 I at 3.13–3.21 Å
Y ×4 at 0.3632 0.5000 0.9416; neighbours 2 C at 2.50 Å, 4 I at 2.97–3.25 Å
C ×4 at 0.7203 0.0000 0.1013; neighbours 6 Y at 2.37–2.62 Å
I ×4 at 0.3402 0.5000 0.6657; neighbours 4 Y at 3.06–3.55 Å
I ×4 at 0.4460 0.5000 0.2303; neighbours 3 Y at 2.97–3.13 Å
I ×2 at 0.5000 0.0000 0.0000; neighbours 4 Y at 3.25 Å
I ×4 at 0.1055 0.5000 0.5573; neighbours 3 Y at 2.99–3.21 Å
Volume 428.1 Å³ per formula unit, formation energy -1888 kJ/mol

### Y5C2I9
Space group P2_1/c (No. 14), 64 atoms in the conventional cell
Cell: a = 10.415 Å, b = 17.043 Å, c = 13.905 Å, β = 121.22 °
Y ×4 at 0.9934 0.4452 0.2458; neighbours 1 C at 2.22 Å, 5 I at 2.95–3.18 Å
Y ×4 at 0.6536 0.5574 0.1959; neighbours 2 C at 2.48–2.55 Å, 5 I at 2.91–3.32 Å
Y ×4 at 0.8452 0.4579 0.4643; neighbours 4 C at 2.55–2.67 Å, 4 I at 3.10–3.47 Å
Y ×4 at 0.7949 0.6805 0.4475; neighbours 1 C at 2.21 Å, 5 I at 2.94–3.22 Å
Y ×4 at 0.0142 0.3428 0.7191; neighbours 2 C at 2.47–2.55 Å, 5 I at 2.90–3.43 Å
C ×4 at 0.0701 0.4703 0.6647; neighbours 1 C at 1.44 Å, 5 Y at 2.22–2.67 Å
C ×4 at 0.8762 0.5858 0.3835; neighbours 1 C at 1.44 Å, 5 Y at 2.21–2.66 Å
I ×4 at 0.6828 0.0601 0.5378; neighbours 3 Y at 3.02–3.32 Å
I ×4 at 0.4898 0.8170 0.7476; neighbours 2 Y at 2.94–3.05 Å
I ×4 at 0.8995 0.3008 0.3305; neighbours 4 Y at 3.09–3.47 Å
I ×4 at 0.0996 0.1892 0.6433; neighbours 3 Y at 3.03–3.18 Å
I ×4 at 0.7086 0.1782 0.0322; neighbours 2 Y at 2.90–3.11 Å
I ×4 at 0.4776 0.9330 0.2393; neighbours 2 Y at 2.91–3.10 Å
I ×4 at 0.0970 0.5662 0.1498; neighbours 2 Y at 2.95–3.04 Å
I ×4 at 0.3075 0.1843 0.4445; neighbours 3 Y at 3.07–3.22 Å
I ×4 at 0.3133 0.0647 0.9450; neighbours 3 Y at 3.02–3.13 Å
Volume 527.7 Å³ per formula unit, formation energy -2198 kJ/mol

### Y2CI2
Space group P-3m1 (No. 164), 5 atoms in the conventional cell
Cell: a = 3.841 Å, c = 10.402 Å
Y ×2 at 0.3333 0.6667 0.6256; neighbours 3 C at 2.57 Å, 3 I at 3.08 Å
C ×1 at 0.0000 0.0000 0.5000; neighbours 6 Y at 2.57 Å
I ×2 at 0.3333 0.6667 0.1684; neighbours 3 Y at 3.08 Å
Volume 132.9 Å³ per formula unit, formation energy -592 kJ/mol
Same arrangement of atoms: Y2Br2O, Tb2Br2O, Ta2CS2

* * *

## Relaxed crystal structures (±1.2 kcal/mol per atom)

### InC3
Space group Imm2 (No. 44), 8 atoms in the conventional cell
Cell: a = 3.303 Å, b = 4.926 Å, c = 8.036 Å
In ×2 at 0.0000 0.0000 0.4039
C ×2 at 0.0000 0.5000 0.0926
C ×4 at 0.0000 0.6377 0.2517
Volume 65.4 Å³ per formula unit, formation energy 116 kcal/mol

### La3InC
Space group Cm (No. 8), 10 atoms in the conventional cell
Cell: a = 7.424 Å, b = 7.403 Å, c = 5.190 Å, β = 90.09 °
La ×2 at 0.5072 0.0000 0.9976
La ×4 at 0.2538 0.7518 0.4975
In ×2 at 0.0039 0.0000 0.9981
C ×2 at 0.4806 0.0000 0.5088
Volume 142.6 Å³ per formula unit, formation energy -43 kcal/mol

### LiInC2N4
Space group Pbcn (No. 60), 32 atoms in the conventional cell
Cell: a = 9.549 Å, b = 6.682 Å, c = 5.818 Å
Li ×4 at 0.5000 0.8824 0.7500
In ×4 at 0.5000 0.3676 0.7500
C ×8 at 0.7510 0.1222 0.5831
N ×8 at 0.6244 0.1274 0.5900
N ×8 at 0.8810 0.1139 0.5756
Volume 92.8 Å³ per formula unit, formation energy -35 kcal/mol

### Mn3InC
Space group Cm (No. 8), 10 atoms in the conventional cell
Cell: a = 9.332 Å, b = 2.903 Å, c = 5.010 Å, β = 96.75 °
Mn ×2 at 0.2797 0.0000 0.2174
Mn ×2 at 0.0259 0.0000 0.4779
Mn ×2 at 0.0235 0.5000 0.9920
In ×2 at 0.2623 0.5000 0.6981
C ×2 at 0.9080 0.0000 0.1145
Volume 67.4 Å³ per formula unit, formation energy 21 kcal/mol

### Mn2InC9O9
Space group I4_1/a (No. 88), 336 atoms in the conventional cell, origin choice 2
Cell: a = 13.555 Å, c = 27.883 Å
Mn ×16 at 0.8238 0.8595 0.9733
Mn ×8 at 0.0000 0.2500 0.5287
Mn ×8 at 0.5000 0.7500 0.9152
In ×16 at 0.1404 0.8087 0.5280
C ×16 at 0.0422 0.1601 0.6778
C ×16 at 0.6381 0.7945 0.7250
C ×16 at 0.9421 0.3730 0.5262
C ×16 at 0.2978 0.5417 0.6767
C ×16 at 0.5164 0.9120 0.6754
C ×16 at 0.0946 0.7785 0.6280
C ×16 at 0.8309 0.2645 0.9792
C ×16 at 0.2035 0.9611 0.7311
C ×16 at 0.9579 0.8799 0.5829
O ×16 at 0.5669 0.1060 0.8517
O ×16 at 0.3007 0.1550 0.7763
O ×16 at 0.4616 0.5967 0.5239
O ×16 at 0.9559 0.4016 0.9079
O ×16 at 0.3476 0.7103 0.6048
O ×16 at 0.7282 0.4899 0.6012
O ×16 at 0.1650 0.2937 0.9496
O ×16 at 0.9330 0.9606 0.5837
O ×16 at 0.2636 0.9823 0.7045
Volume 320.2 Å³ per formula unit, formation energy -381 kcal/mol

### In11C2N10
Space group P1 (No. 1), 46 atoms in the conventional cell
Cell: a = 3.467 Å, b = 15.627 Å, c = 15.931 Å, α = 96.84 °, β = 92.92 °, γ = 95.17 °
In ×1 at 0.1136 0.4363 0.5385
In ×1 at 0.1427 0.0496 0.9791
In ×1 at 0.7328 0.2418 0.9582
In ×1 at 0.5605 0.8691 0.9838
In ×1 at 0.6749 0.6246 0.5172
In ×1 at 0.4854 0.2434 0.5018
In ×1 at 0.6793 0.0174 0.1806
In ×1 at 0.5159 0.1124 0.7782
In ×1 at 0.7552 0.5842 0.7135
In ×1 at 0.6107 0.4036 0.3472
In ×1 at 0.7703 0.3576 0.1849
In ×1 at 0.2466 0.7323 0.6428
In ×1 at 0.5975 0.7123 0.2710
In ×1 at 0.3288 0.3180 0.8200
In ×1 at 0.3406 0.0702 0.5311
In ×1 at 0.2188 0.8396 0.4438
In ×1 at 0.5000 0.6998 0.0118
In ×1 at 0.3363 0.3971 0.0116
In ×1 at 0.9728 0.5792 0.1128
In ×1 at 0.8798 0.5253 0.8770
In ×1 at 0.8185 0.9235 0.6227
In ×1 at 0.7366 0.9612 0.3404
C ×1 at 0.9191 0.3259 0.6645
C ×1 at 0.1223 0.5678 0.3399
C ×1 at 0.9744 0.8973 0.8254
C ×1 at 0.2154 0.1920 0.1778
N ×1 at 0.6602 0.1072 0.9216
N ×1 at 0.6260 0.9945 0.0501
N ×1 at 0.6626 0.5122 0.5897
N ×1 at 0.5449 0.3673 0.4631
N ×1 at 0.2781 0.8480 0.5795
N ×1 at 0.2605 0.9765 0.4179
N ×1 at 0.3517 0.4476 0.8924
N ×1 at 0.5144 0.6590 0.1454
N ×1 at 0.9625 0.6215 0.9853
N ×1 at 0.8789 0.4413 0.0927
N ×1 at 0.6899 0.8177 0.3621
N ×1 at 0.8504 0.0530 0.6043
N ×1 at 0.8246 0.3503 0.7351
N ×1 at 0.0734 0.6336 0.3082
N ×1 at 0.8806 0.8880 0.7519
N ×1 at 0.2137 0.2685 0.1638
N ×1 at 0.0272 0.3058 0.5926
N ×1 at 0.1709 0.5022 0.3733
N ×1 at 0.0584 0.9071 0.9049
N ×1 at 0.2225 0.1171 0.1902
Volume 425.9 Å³ per formula unit, formation energy 134 kcal/mol

### In4CN4
Space group P2_1/c (No. 14), 36 atoms in the conventional cell
Cell: a = 3.476 Å, b = 15.715 Å, c = 10.939 Å, β = 92.03 °
In ×4 at 0.9696 0.7682 0.5997
In ×4 at 0.5147 0.0497 0.3538
In ×4 at 0.1575 0.0566 0.8965
In ×4 at 0.5416 0.1412 0.6569
C ×4 at 0.9648 0.8581 0.8529
N ×4 at 0.9486 0.8321 0.2334
N ×4 at 0.5381 0.1661 0.4652
N ×4 at 0.9937 0.8825 0.7453
N ×4 at 0.9286 0.8362 0.9573
Volume 149.3 Å³ per formula unit, formation energy 35 kcal/mol

### In2C3N6
Space group R-3c (No. 167), 66 atoms in the conventional cell
Cell: a = 6.038 Å, c = 28.837 Å
In ×12 at 0.3333 0.6667 0.8304
C ×18 at 0.6957 0.6957 0.7500
N ×36 at 0.6714 0.7292 0.7911
Volume 151.8 Å³ per formula unit, formation energy 22 kcal/mol